Crystal structure (calculated, from a machine-learned potential, ±0.7 kcal/mol per atom)

### MoSb2Se
Space group P2_1/c (No. 14), 32 atoms in the conventional cell
Cell: a = 6.524 Å, b = 6.506 Å, c = 18.190 Å, β = 93.92 °
Sb ×4 at 0.2946 0.9014 0.7719; neighbours 3 Sb at 2.85–2.91 Å
Sb ×4 at 0.2961 0.3488 0.7720; neighbours 3 Sb at 2.85–2.91 Å
Sb ×4 at 0.4252 0.8752 0.9244; neighbours 3 Mo at 2.80–2.82 Å, 5 Sb at 2.85–3.29 Å
Sb ×4 at 0.4256 0.3747 0.9245; neighbours 3 Mo at 2.80–2.82 Å, 5 Sb at 2.85–3.28 Å
Mo ×4 at 0.8255 0.3751 0.9940; neighbours 3 Se at 2.49 Å, 2 Mo at 2.79 Å, 3 Sb at 2.80–2.82 Å
Mo ×4 at 0.1748 0.1251 0.0063; neighbours 3 Se at 2.49–2.51 Å, 2 Mo at 2.80 Å, 3 Sb at 2.80–2.82 Å
Se ×4 at 0.0839 0.3752 0.1026; neighbours 3 Mo at 2.49–2.51 Å
Se ×4 at 0.9160 0.1252 0.8975; neighbours 3 Mo at 2.49–2.51 Å
Volume 96.3 Å³ per formula unit, formation energy -30 kcal/mol